# Crystal structure (calculated, machine-learned potential, ±0.7 kcal/mol per atom)

### Li3CoMnO5
Space group Cm (No. 8), 40 atoms in the conventional cell
Cell: a = 9.553 Å, b = 2.813 Å, c = 12.426 Å, β = 102.38 °
Li ×2 at 0.6980 0.0000 0.9039
Li ×2 at 0.6013 0.5000 0.7053
Li ×2 at 0.4970 0.0000 0.4855
Li ×2 at 0.4028 0.5000 0.2890
Li ×2 at 0.2962 0.0000 0.1177
Li ×2 at 0.1072 0.5000 0.2057
Mn ×2 at 0.4954 0.5000 0.0060
Mn ×2 at 0.2999 0.5000 0.5987
Co ×2 at 0.8991 0.5000 0.7993
Co ×2 at 0.2029 0.0000 0.3955
O ×2 at 0.8598 0.5000 0.9417
O ×2 at 0.7627 0.0000 0.7467
O ×2 at 0.6660 0.5000 0.5538
O ×2 at 0.5719 0.0000 0.3558
O ×2 at 0.4439 0.5000 0.1327
O ×2 at 0.5316 0.5000 0.8477
O ×2 at 0.4360 0.0000 0.6513
O ×2 at 0.3419 0.5000 0.4595
O ×2 at 0.2552 0.0000 0.2628
O ×2 at 0.1284 0.5000 0.0413
Volume 81.5 Å³ per formula unit, formation energy −449 kcal/mol